Relaxed crystal structure (computed, machine-learned potential, ±0.05 eV per atom)

### Na2CrH5C4O11
Space group P2_1/c (No. 14), 92 atoms in the conventional cell
Cell: a = 9.381 Å, b = 8.536 Å, c = 12.397 Å, β = 101.20 °
Na ×4; neighbours 7 O at 2.35–2.56 Å
Na ×4; neighbours 5 O at 2.35–2.42 Å
Cr ×4; neighbours 6 O at 1.96–1.99 Å
H ×4; neighbours 1 O at 0.97 Å
H ×4; neighbours 1 O at 0.97 Å
H ×4; neighbours 1 O at 0.98 Å
H ×4; neighbours 1 O at 0.97 Å
H ×4; neighbours 1 O at 0.97 Å
C ×4; neighbours 2 O at 1.23–1.28 Å, 1 C at 1.55 Å
C ×4; neighbours 2 O at 1.23–1.28 Å, 1 C at 1.55 Å
C ×4; neighbours 2 O at 1.22–1.29 Å, 1 C at 1.55 Å
C ×4; neighbours 2 O at 1.24–1.28 Å, 1 C at 1.55 Å
O ×4; neighbours 1 C at 1.29 Å, 1 Cr at 1.99 Å, 1 Na at 2.42 Å
O ×4; neighbours 1 C at 1.24 Å, 1 Na at 2.40 Å
O ×4; neighbours 1 C at 1.23 Å, 1 Na at 2.35 Å
O ×4; neighbours 1 C at 1.23 Å, 2 Na at 2.37–2.44 Å
O ×4; neighbours 2 H at 0.97 Å, 2 Na at 2.37–2.39 Å
O ×4; neighbours 1 H at 0.98 Å, 2 Cr at 1.96 Å, 1 Na at 2.49 Å
O ×4; neighbours 1 C at 1.28 Å, 1 Cr at 1.96 Å, 1 Na at 2.56 Å
O ×4; neighbours 1 C at 1.28 Å, 1 Cr at 1.98 Å
O ×4; neighbours 1 C at 1.28 Å, 1 Cr at 1.98 Å, 1 Na at 2.47 Å
O ×4; neighbours 1 C at 1.22 Å, 2 Na at 2.35–2.40 Å
O ×4; neighbours 2 H at 0.97 Å
Volume 243.5 Å³ per formula unit, formation energy -34.35 eV per formula unit

Relaxed crystal structures (±1.2 kcal/mol per atom)

Na3CrH10C6O17
Space group C2/c (No. 15), 296 atoms in the conventional cell
Cell: a = 17.257 Å, b = 12.428 Å, c = 15.043 Å, β = 100.29 °
Na ×4; neighbours 8 O at 2.38–2.88 Å
Na ×4; neighbours 8 O at 2.38–2.95 Å
Na ×8; neighbours 6 O at 2.37–2.45 Å
Na ×8; neighbours 6 O at 2.22–2.75 Å
Cr ×8; neighbours 6 O at 1.96–1.99 Å
H ×8; neighbours 1 O at 0.97 Å
H ×8; neighbours 1 O at 0.97 Å
H ×8; neighbours 1 O at 0.97 Å
H ×8; neighbours 1 O at 0.97 Å
H ×8; neighbours 1 O at 0.97 Å
H ×8; neighbours 1 O at 0.97 Å
H ×8; neighbours 1 O at 0.96 Å
H ×8; neighbours 1 O at 0.97 Å
H ×8; neighbours 1 O at 0.97 Å
H ×8; neighbours 1 O at 0.97 Å
C ×8; neighbours 2 O at 1.23–1.29 Å, 1 C at 1.55 Å
C ×8; neighbours 2 O at 1.22–1.29 Å, 1 C at 1.55 Å
C ×8; neighbours 2 O at 1.22–1.29 Å, 1 C at 1.55 Å
C ×8; neighbours 2 O at 1.22–1.29 Å, 1 C at 1.55 Å
C ×8; neighbours 2 O at 1.22–1.28 Å, 1 C at 1.55 Å
C ×8; neighbours 2 O at 1.22–1.29 Å, 1 C at 1.55 Å
O ×8; neighbours 1 C at 1.29 Å, 1 Cr at 1.97 Å
O ×8; neighbours 1 C at 1.29 Å, 1 Cr at 1.98 Å
O ×8; neighbours 1 C at 1.23 Å, 3 Na at 2.48–2.95 Å
O ×8; neighbours 1 C at 1.22 Å, 2 Na at 2.38–2.88 Å
O ×8; neighbours 1 C at 1.29 Å, 1 Cr at 1.97 Å
O ×8; neighbours 1 C at 1.29 Å, 1 Cr at 1.96 Å, 1 Na at 2.60 Å
O ×8; neighbours 1 C at 1.22 Å, 1 Na at 2.51 Å
O ×8; neighbours 1 C at 1.22 Å, 2 Na at 2.38–2.75 Å
O ×8; neighbours 1 C at 1.28 Å, 1 Cr at 1.96 Å
O ×8; neighbours 1 C at 1.29 Å, 1 Cr at 1.99 Å, 1 Na at 2.45 Å
O ×8; neighbours 1 C at 1.22 Å, 1 Na at 2.41 Å
O ×8; neighbours 1 C at 1.22 Å, 2 Na at 2.37–2.42 Å
O ×8; neighbours 2 H at 0.97 Å, 2 Na at 2.31–2.41 Å
O ×8; neighbours 2 H at 0.97 Å, 2 Na at 2.39–2.42 Å
O ×8; neighbours 2 H at 0.97 Å, 2 Na at 2.37 Å
O ×8; neighbours 2 H at 0.96 Å, 1 Na at 2.22 Å
O ×8; neighbours 2 H at 0.97 Å
Volume 396.8 Å³ per formula unit, formation energy −1216 kcal/mol

K3CrC6N6
Space group P2_1/c (No. 14), 64 atoms in the conventional cell
Cell: a = 8.416 Å, b = 13.508 Å, c = 13.482 Å, β = 128.54 °
K ×4; neighbours 7 N at 2.83–3.25 Å
K ×4; neighbours 7 N at 2.83–3.24 Å
K ×4; neighbours 6 N at 2.74–3.07 Å
Cr ×4; neighbours 6 C at 2.06 Å
C ×4; neighbours 1 N at 1.17 Å, 1 Cr at 2.06 Å
C ×4; neighbours 1 N at 1.17 Å, 1 Cr at 2.07 Å
C ×4; neighbours 1 N at 1.17 Å, 1 Cr at 2.06 Å
C ×4; neighbours 1 N at 1.17 Å, 1 Cr at 2.07 Å
C ×4; neighbours 1 N at 1.17 Å, 1 Cr at 2.07 Å
C ×4; neighbours 1 N at 1.17 Å, 1 Cr at 2.06 Å
N ×4; neighbours 1 C at 1.17 Å, 3 K at 2.83–3.19 Å
N ×4; neighbours 1 C at 1.17 Å, 3 K at 2.74–2.96 Å
N ×4; neighbours 1 C at 1.17 Å, 4 K at 2.83–3.24 Å
N ×4; neighbours 1 C at 1.17 Å, 4 K at 2.85–3.25 Å
N ×4; neighbours 1 C at 1.17 Å, 3 K at 2.83–3.15 Å
N ×4; neighbours 1 C at 1.17 Å, 3 K at 2.79–2.86 Å
Volume 299.7 Å³ per formula unit, formation energy −79 kcal/mol